# Crystal structure (calculated, from a machine-learned potential, ±3 kJ/mol per atom)

### CaMg6MnO8
Space group P4/mmm (No. 123), 16 atoms in the conventional cell
Cell: a = 4.329 Å, c = 8.595 Å
Ca ×1; neighbours 6 O at 2.16–2.28 Å
Mg ×1; neighbours 6 O at 2.02–2.16 Å
Mg ×1; neighbours 6 O at 2.08–2.16 Å
Mg ×4; neighbours 6 O at 2.07–2.23 Å
Mn ×1; neighbours 6 O at 2.16–2.22 Å
O ×2; neighbours 5 Mg at 2.02–2.17 Å, 1 Ca at 2.28 Å
O ×2; neighbours 5 Mg at 2.08–2.16 Å, 1 Mn at 2.22 Å
O ×2; neighbours 2 Mn at 2.16 Å, 2 Ca at 2.16 Å, 2 Mg at 2.23 Å
O ×2; neighbours 6 Mg at 2.07–2.16 Å
Volume 161.1 Å³ per formula unit, formation energy −4533 kJ/mol
Same arrangement of atoms: Mg6NiSnO8, Mg6NiCrO8, SrMg6CdO8, Mg6TiVO8

* * *

# Polymorphs of CaMn4O8 (±7 meV/atom)

1) Cmc2_1, 147.5 Å³ per formula unit, relative energy 35 meV/atom; a = 5.653 Å, b = 11.374 Å, c = 9.174 Å
   Ca: 7 O at 2.16–2.74 Å
   Mn: 6 O at 1.86–2.49 Å, 0 to 1 Mn at 2.81 Å
   O: 3 Mn at 1.86–2.49 Å, 0 to 1 Ca at 2.16–2.74 Å

2) P2_1/c, 139.0 Å³ per formula unit, relative energy 16 meV/atom; a = 9.079 Å, b = 5.980 Å, c = 13.478 Å, β = 130.6 °
   Ca: 7 O at 2.25–2.91 Å
   Mn: 6 O at 1.85–2.15 Å
   O: 3 Mn at 1.85–2.15 Å, 0 to 1 Ca at 2.25–2.91 Å

3) C2/m, 162.5 Å³ per formula unit, relative energy 9 meV/atom; a = 10.423 Å, b = 5.638 Å, c = 6.465 Å, β = 121.2 °
   Ca: 6 O at 2.33–2.41 Å
   Mn: 6 O at 1.88–2.21 Å, 2 Mn at 2.82 Å
   O: 3 Mn at 1.88–2.21 Å, 0 to 1 Ca at 2.33–2.41 Å

4) P1, 151.7 Å³ per formula unit, relative energy 59 meV/atom; a = 6.072 Å, b = 10.082 Å, c = 10.304 Å, α = 74.5 °, β = 86.7 °, γ = 88.0 °
   Ca: 5 to 6 O at 2.11–2.64 Å
   Mn: 5 to 6 O at 1.80–2.52 Å, 0 to 2 Mn at 2.75–2.80 Å
   O: 2 to 3 Mn at 1.80–2.52 Å, 0 to 1 Ca at 2.11–2.64 Å

5) P-1, 162.6 Å³ per formula unit, relative energy 0 meV/atom; a = 5.676 Å, b = 5.810 Å, c = 5.836 Å, α = 89.5 °, β = 62.2 °, γ = 74.5 °
   Ca: 6 O at 2.33–2.39 Å
   Mn: 6 O at 1.88–2.21 Å
   O: 3 Mn at 1.88–2.21 Å, 0 to 1 Ca at 2.33–2.39 Å

6) P-1, 132.3 Å³ per formula unit, relative energy 44 meV/atom; a = 2.986 Å, b = 6.386 Å, c = 7.205 Å, α = 82.0 °, β = 81.4 °, γ = 78.5 °
   Ca: 10 O at 2.50–3.01 Å
   Mn: 6 O at 1.82–2.32 Å, 0 to 1 Mn at 2.80 Å
   O: 3 Mn at 1.82–2.32 Å, 0 to 2 Ca at 2.50–3.01 Å

* * *

# Crystal structures (±0.03 eV per atom)

CaMnP2O7
Space group P2_1/c (No. 14), 44 atoms in the conventional cell
Cell: a = 7.349 Å, b = 8.808 Å, c = 9.116 Å, β = 116.46 °
Ca ×4; neighbours 7 O at 2.29–3.12 Å
Mn ×4; neighbours 6 O at 2.15–2.21 Å
P ×4; neighbours 4 O at 1.51–1.59 Å
P ×4; neighbours 4 O at 1.51–1.60 Å
O ×4; neighbours 2 P at 1.59 Å, 1 Ca at 3.12 Å
O ×4; neighbours 1 P at 1.51 Å, 2 Ca at 2.29–2.48 Å
O ×4; neighbours 1 P at 1.51 Å, 1 Mn at 2.17 Å, 1 Ca at 2.46 Å
O ×4; neighbours 1 P at 1.53 Å, 2 Mn at 2.15–2.21 Å
O ×4; neighbours 1 P at 1.52 Å, 1 Mn at 2.19 Å, 1 Ca at 2.29 Å
O ×4; neighbours 1 P at 1.51 Å, 1 Mn at 2.17 Å, 1 Ca at 2.31 Å
O ×4; neighbours 1 P at 1.51 Å, 1 Mn at 2.21 Å, 1 Ca at 2.31 Å
Volume 132.1 Å³ per formula unit, formation energy -30.97 eV per formula unit

Ca9MnP7O28
Space group Cc (No. 9), 180 atoms in the conventional cell
Cell: a = 17.739 Å, b = 10.292 Å, c = 13.843 Å, β = 115.62 °
Ca ×4; neighbours 9 O at 2.37–2.97 Å
Ca ×4; neighbours 8 O at 2.34–3.09 Å
Ca ×4; neighbours 8 O at 2.26–2.94 Å
Ca ×4; neighbours 8 O at 2.35–2.53 Å
Ca ×4; neighbours 8 O at 2.36–2.66 Å
Ca ×4; neighbours 9 O at 2.31–2.97 Å
Ca ×4; neighbours 9 O at 2.35–2.73 Å
Ca ×4; neighbours 8 O at 2.38–2.58 Å
Ca ×4; neighbours 8 O at 2.30–2.65 Å
Mn ×4; neighbours 6 O at 1.92–2.18 Å
P ×4; neighbours 4 O at 1.52–1.54 Å
P ×4; neighbours 4 O at 1.52–1.56 Å
P ×4; neighbours 4 O at 1.51–1.58 Å
P ×4; neighbours 4 O at 1.51–1.59 Å
P ×4; neighbours 4 O at 1.52–1.58 Å
P ×4; neighbours 4 O at 1.51–1.56 Å
P ×4; neighbours 4 O at 1.52–1.57 Å
O ×4; neighbours 1 P at 1.52 Å, 3 Ca at 2.35–2.97 Å
O ×4; neighbours 1 P at 1.51 Å, 3 Ca at 2.38–3.09 Å
O ×4; neighbours 1 P at 1.51 Å, 2 Ca at 2.33–2.73 Å
O ×4; neighbours 1 P at 1.53 Å, 3 Ca at 2.32–2.60 Å
O ×4; neighbours 1 P at 1.52 Å, 3 Ca at 2.41–2.55 Å
O ×4; neighbours 1 P at 1.52 Å, 3 Ca at 2.44–2.48 Å
O ×4; neighbours 1 P at 1.53 Å, 3 Ca at 2.38–2.51 Å
O ×4; neighbours 1 P at 1.53 Å, 3 Ca at 2.40–2.55 Å
O ×4; neighbours 1 P at 1.53 Å, 3 Ca at 2.34–2.66 Å
O ×4; neighbours 1 P at 1.56 Å, 1 Mn at 2.18 Å, 2 Ca at 2.45 Å
O ×4; neighbours 1 P at 1.58 Å, 1 Mn at 1.94 Å, 2 Ca at 2.53–2.57 Å
O ×4; neighbours 1 P at 1.59 Å, 1 Mn at 1.94 Å, 2 Ca at 2.52–2.65 Å
O ×4; neighbours 1 P at 1.52 Å, 3 Ca at 2.36–2.94 Å
O ×4; neighbours 1 P at 1.51 Å, 2 Ca at 2.35–2.37 Å
O ×4; neighbours 1 P at 1.53 Å, 3 Ca at 2.42–2.57 Å
O ×4; neighbours 1 P at 1.52 Å, 3 Ca at 2.38–2.50 Å
O ×4; neighbours 1 P at 1.53 Å, 3 Ca at 2.37–2.62 Å
O ×4; neighbours 1 P at 1.53 Å, 3 Ca at 2.40–2.60 Å
O ×4; neighbours 1 P at 1.53 Å, 3 Ca at 2.42–2.65 Å
O ×4; neighbours 1 P at 1.53 Å, 3 Ca at 2.31–2.57 Å
O ×4; neighbours 1 P at 1.52 Å, 3 Ca at 2.45–2.54 Å
O ×4; neighbours 1 P at 1.58 Å, 1 Mn at 1.92 Å, 2 Ca at 2.58–2.73 Å
O ×4; neighbours 1 P at 1.56 Å, 1 Mn at 2.18 Å, 2 Ca at 2.39–2.42 Å
O ×4; neighbours 1 P at 1.57 Å, 1 Mn at 1.98 Å, 2 Ca at 2.58–2.61 Å
O ×4; neighbours 1 P at 1.52 Å, 3 Ca at 2.26–2.97 Å
O ×4; neighbours 1 P at 1.54 Å, 3 Ca at 2.35–2.54 Å
O ×4; neighbours 1 P at 1.53 Å, 2 Ca at 2.30–2.41 Å
O ×4; neighbours 1 P at 1.54 Å, 3 Ca at 2.38–2.56 Å
Volume 569.7 Å³ per formula unit, formation energy -141.89 eV per formula unit

CaMn2P2O10
Space group Fddd (No. 70), 120 atoms in the conventional cell
Cell: a = 7.039 Å, b = 11.309 Å, c = 15.694 Å
Ca ×8; neighbours 8 O at 2.32–2.67 Å
Mn ×16; neighbours 6 O at 1.79–1.98 Å
P ×16; neighbours 4 O at 1.53 Å
O ×32; neighbours 1 P at 1.53 Å, 1 Mn at 1.98 Å, 1 Ca at 2.67 Å
O ×16; neighbours 2 Mn at 1.79 Å
O ×32; neighbours 1 P at 1.53 Å, 1 Mn at 1.96 Å, 1 Ca at 2.32 Å
Volume 156.2 Å³ per formula unit, formation energy -35.59 eV per formula unit

* * *

# Polymorphs of CaMg6Mn (±1.2 kcal/mol)

a) Amm2, 191.1 Å³ per formula unit, relative energy 0.0 kcal/mol
   Ca: 10 Mg at 3.23–3.33 Å, 2 Mn at 3.24 Å
   Mg: 2 Mn at 3.13 Å, 8 Mg at 3.15–3.40 Å, 2 Ca at 3.23–3.33 Å
   Mg: 10 Mg at 3.17–3.35 Å, 2 Ca at 3.27 Å
   Mg: 2 Mn at 3.11–3.45 Å, 8 Mg at 3.15–3.38 Å, 2 Ca at 3.25 Å
   Mg: 10 Mg at 3.21–3.30 Å, 2 Mn at 3.27 Å
   Mn: 10 Mg at 3.11–3.45 Å, 2 Ca at 3.24 Å
b) Amm2, 191.4 Å³ per formula unit, relative energy 0.5 kcal/mol
   Ca: 10 Mg at 3.24–3.28 Å, 2 Mn at 3.29 Å
   Mg: 8 Mg at 3.17–3.35 Å, 2 Mn at 3.17–3.36 Å, 2 Ca at 3.26–3.28 Å
   Mg: 8 Mg at 3.09–3.48 Å, 2 Mn at 3.13 Å, 2 Ca at 3.24 Å
   Mg: 10 Mg at 3.17–3.36 Å, 2 Ca at 3.24 Å
   Mg: 10 Mg at 3.18–3.36 Å, 2 Mn at 3.21 Å
   Mn: 10 Mg at 3.13–3.36 Å, 2 Ca at 3.29 Å

* * *

# Polymorphs of CaMg14Mn (±7 meV/atom)

1) Amm2, 372.4 Å³ per formula unit, energy above the lowest 0 meV/atom
   Ca: 2 Mn at 3.22 Å, 10 Mg at 3.23–3.25 Å
   Mg: 8 to 12 Mg at 3.11–3.30 Å, 0 to 2 Mn at 3.09–3.37 Å, 0 to 2 Ca at 3.23–3.25 Å
   Mn: 10 Mg at 3.09–3.37 Å, 2 Ca at 3.22 Å
2) P-6m2, 372.6 Å³ per formula unit, energy above the lowest 1 meV/atom
   Ca: 12 Mg at 3.23–3.28 Å
   Mg: 10 to 12 Mg at 3.09–3.32 Å, 0 to 2 Ca at 3.23–3.28 Å, 0 to 2 Mn at 3.08–3.23 Å
   Mn: 12 Mg at 3.08–3.23 Å

* * *

# Polymorphs of CaMn2S4

a) Fdd2, 144.5 Å³ per formula unit, energy above the lowest 0 meV/atom; a = 10.892 Å, b = 13.448 Å, c = 7.891 Å
   Ca (0.250, 0.250, 0.544): 8 S at 2.71–3.56 Å
   Mn (0.146, 0.349, 0.120): 5 S at 2.32–2.58 Å
   S (0.888, 0.592, 0.400): 3 Mn at 2.36–2.58 Å, 2 Ca at 2.84–3.56 Å
   S (0.188, 0.370, 0.832): 2 Mn at 2.32 Å, 2 Ca at 2.71–2.86 Å
b) I4_1/amd, 151.2 Å³ per formula unit, energy above the lowest 82 meV/atom; a = 6.839 Å, c = 12.929 Å; origin choice 2
   Ca (0.500, 0.750, 0.875): 4 S at 2.68 Å
   Mn (0.750, 0.750, 0.250): 6 S at 2.36–2.90 Å
   S (0.500, 0.518, 0.276): 3 Mn at 2.36–2.90 Å, 1 Ca at 2.68 Å
c) Imma, 147.3 Å³ per formula unit, energy above the lowest 18 meV/atom; a = 7.240 Å, b = 7.718 Å, c = 10.543 Å
   Ca (0.000, 0.500, 0.000): 6 S at 2.73 Å
   Mn (0.750, 0.750, 0.250): 6 S at 2.41 Å
   Mn (0.000, 0.000, 0.500): 6 S at 2.58 Å
   S (0.500, 0.043, 0.757): 3 Mn at 2.42–2.58 Å, 1 Ca at 2.73 Å
   S (0.264, 0.250, 0.978): 3 Mn at 2.41–2.59 Å, 2 Ca at 2.73 Å